Crystal structures (computed, ±1.2 kcal/mol per atom)

### LiH2N
Space group I-4 (No. 82), 32 atoms in the conventional cell
Cell: a = 4.931 Å, c = 10.221 Å
Li ×2 at 0.5000 0.0000 0.2500; neighbours 4 N at 2.18 Å
Li ×4 at 0.5000 0.0000 0.0068; neighbours 4 N at 2.03–2.19 Å
Li ×2 at 0.5000 0.5000 0.5000; neighbours 4 N at 2.04 Å
H ×8 at 0.3330 0.5830 0.1250; neighbours 1 N at 1.02 Å
H ×8 at 0.1102 0.7708 0.1918; neighbours 1 N at 1.02 Å
N ×8 at 0.7551 0.2313 0.1161; neighbours 2 H at 1.02 Å, 4 Li at 2.03–2.19 Å
Volume 31.1 Å³ per formula unit, formation energy -50 kcal/mol

---

### KTeO4
Space group C2/c (No. 15), 24 atoms in the conventional cell
Cell: a = 8.046 Å, b = 10.727 Å, c = 5.106 Å, β = 126.86 °
K ×4 at 0.0000 0.8454 0.2500; neighbours 10 O at 2.65–3.47 Å
Te ×4 at 0.0000 0.5802 0.7500; neighbours 6 O at 1.88–2.00 Å
O ×8 at 0.1594 0.5547 0.2203; neighbours 2 Te at 1.95–2.00 Å, 3 K at 2.66–3.47 Å
O ×8 at 0.1889 0.6956 0.7850; neighbours 1 Te at 1.88 Å, 2 K at 2.65–2.72 Å
Volume 88.1 Å³ per formula unit, formation energy -153 kcal/mol

---

### SrMgLaMn2O6
Space group P1 (No. 1), 11 atoms in the conventional cell
Cell: a = 5.529 Å, b = 5.584 Å, c = 6.175 Å, α = 69.99 °, β = 65.51 °, γ = 60.84 °
Sr ×1 at 0.7747 0.8031 0.6167; neighbours 7 O at 2.39–2.78 Å
La ×1 at 0.3038 0.1797 0.2360; neighbours 7 O at 2.34–3.08 Å
Mg ×1 at 0.7048 0.5362 0.1356; neighbours 4 O at 1.89–1.97 Å
Mn ×1 at 0.0404 0.9768 0.9488; neighbours 5 O at 1.87–2.14 Å
Mn ×1 at 0.4128 0.4351 0.6750; neighbours 4 O at 1.99–2.06 Å
O ×1 at 0.6827 0.1755 0.8748; neighbours 2 Mn at 1.90–2.01 Å, 1 La at 2.34 Å, 1 Sr at 2.77 Å
O ×1 at 0.0557 0.3460 0.8873; neighbours 1 Mg at 1.97 Å, 2 Mn at 2.00–2.06 Å, 1 Sr at 2.66 Å, 1 La at 2.69 Å
O ×1 at 0.2565 0.8498 0.6035; neighbours 2 Mn at 1.99–2.14 Å, 1 La at 2.39 Å, 2 Sr at 2.77–2.78 Å
O ×1 at 0.3812 0.8185 0.0348; neighbours 1 Mn at 1.87 Å, 1 Mg at 1.89 Å, 1 La at 2.50 Å, 1 Sr at 2.59 Å
O ×1 at 0.5993 0.2558 0.3808; neighbours 1 Mg at 1.90 Å, 1 Mn at 2.01 Å, 1 Sr at 2.39 Å, 1 La at 2.41 Å
O ×1 at 0.9023 0.6909 0.2131; neighbours 1 Mg at 1.95 Å, 1 Mn at 2.04 Å, 1 Sr at 2.51 Å, 2 La at 2.63–3.08 Å
Volume 149.1 Å³ per formula unit, formation energy -682 kcal/mol

---

### TiAu2Cd
Space group I-4m2 (No. 119), 8 atoms in the conventional cell
Cell: a = 4.254 Å, c = 7.541 Å
Ti ×2 at 0.5000 0.5000 0.0000; neighbours 8 Au at 2.84–3.01 Å, 4 Cd at 2.84 Å
Cd ×2 at 0.0000 0.5000 0.2500; neighbours 8 Au at 2.84–3.01 Å, 4 Ti at 2.84 Å
Au ×2 at 0.0000 0.0000 0.0000; neighbours 4 Cd at 2.84 Å, 4 Au at 2.84 Å, 4 Ti at 3.01 Å
Au ×2 at 0.5000 0.0000 0.2500; neighbours 4 Au at 2.84 Å, 4 Ti at 2.84 Å, 4 Cd at 3.01 Å
Volume 68.2 Å³ per formula unit, formation energy -20 kcal/mol


Crystal structure

### NdRh
Space group Cmcm (No. 63), 8 atoms in the conventional cell
Cell: a = 3.846 Å, b = 10.907 Å, c = 4.175 Å
Nd ×4 at 0.0000 0.6402 0.7500; neighbours 7 Rh at 2.89–3.15 Å, 10 Nd at 3.70–4.18 Å
Rh ×4 at 0.0000 0.9118 0.7500; neighbours 2 Rh at 2.84 Å, 7 Nd at 2.89–3.15 Å
Volume 43.8 Å³ per formula unit, formation energy -32 kcal/mol